Tl–S compounds (computed, ±0.7 kcal/mol per atom of the compound)

compound  S per Tl  formation energy per Tl (kcal/mol)  formation energy per S (kcal/mol)
Tl2S      0.50      −10                                 −20
Tl4S3     0.75      −11                                 −15
TlS       1.00      −12                                 −12
Tl2S5     2.50      −11                                 −5

2 Tl2S + S -> Tl4S3: −4 ± 6 kcal/mol, or −4 per S
2 TlS + 3 S -> Tl2S5: 2 ± 6 kcal/mol, or 1 per S

* * *

Tl–Te compounds (±3 kJ/mol per atom of the compound)

{"compound": "Tl2Te", "Te per Tl": "0.50", "formation energy per Tl (kJ/mol)": "-37", "formation energy per Te (kJ/mol)": "-73"}
{"compound": "Tl5Te3", "Te per Tl": "0.60", "formation energy per Tl (kJ/mol)": "-40", "formation energy per Te (kJ/mol)": "-67"}
{"compound": "TlTe", "Te per Tl": "1.00", "formation energy per Tl (kJ/mol)": "-41", "formation energy per Te (kJ/mol)": "-41"}
{"compound": "Tl2Te3", "Te per Tl": "1.50", "formation energy per Tl (kJ/mol)": "-41", "formation energy per Te (kJ/mol)": "-27"}

5 Tl2Te + Te -> 2 Tl5Te3: -37 ± 60 kJ/mol, or -37 per Te
Tl5Te3 + 2 Te → 5 TlTe: -3 ± 40 kJ/mol, or -2 per Te
2 TlTe + Te -> Tl2Te3: 1 ± 18 kJ/mol, or 1 per Te

* * *

Tm–Se compounds (±0.03 eV per atom of the compound)

compound  Se per Tm  formation energy per Tm (eV)  formation energy per Se (eV)
TmSe      1.00       -4.04                         -4.04
Tm2Se3    1.50       -5.33                         -3.56
TmSe2     2.00       -5.29                         -2.64

2 TmSe + Se -> Tm2Se3: -2.59 ± 0.19 eV, or -2.59 per Se

* * *

Tm–Te compounds (±0.7 kcal/mol per atom of the compound)

| compound | Te per Tm | formation energy per Tm (kcal/mol) | formation energy per Te (kcal/mol) |
| --- | --- | --- | --- |
| TmTe | 1.00 | -73 | -73 |
| Tm2Te3 | 1.50 | -93 | -62 |
| Tm2Te5 | 2.50 | -93 | -37 |
| TmTe3 | 3.00 | -95 | -32 |

Tm2Te3 + 2 Te -> Tm2Te5: 1 ± 6 kcal/mol, or 0 per Te
Tm2Te5 + Te → 2 TmTe3: -5 ± 7 kcal/mol, or -5 per Te

* * *

Tm–Cl compounds

- TmCl2: Cl per Tm 2.00, formation energy per Tm -173 kcal/mol, formation energy per Cl -87 kcal/mol
- TmCl3: Cl per Tm 3.00, formation energy per Tm -240 kcal/mol, formation energy per Cl -80 kcal/mol

2 TmCl2 + Cl2 → 2 TmCl3: -133 ± 4 kcal/mol, or -66 per Cl

* * *

U–S compounds (±0.9 kcal/mol per atom of the compound)

| compound | S per U | formation energy per U (kcal/mol) | formation energy per S (kcal/mol) |
| --- | --- | --- | --- |
| US | 1.00 | −82 | −82 |
| U2S3 | 1.50 | −111 | −74 |
| U3S5 | 1.67 | −118 | −71 |
| US2 | 2.00 | −127 | −63 |
| U2S5 | 2.50 | −129 | −52 |
| US3 | 3.00 | −131 | −44 |

2 US + S -> U2S3: −58 ± 10 kcal/mol, or −58 per S
U3S5 + S -> 3 US2: −26 ± 18 kcal/mol, or −26 per S
2 US2 + S → U2S5: −5 ± 14 kcal/mol, or −5 per S